## Crystal structures of PrCrO3 (calculated, from a machine-learned potential, ±7 meV/atom)

A) Pnma, 57.1 Å³ per formula unit, relative energy 0 meV/atom; a = 5.488 Å, b = 7.682 Å, c = 5.418 Å
   Pr (0.044, 0.250, 0.009): 12 O at 2.35–3.33 Å
   Cr (0.000, 0.000, 0.500): 6 O at 1.97 Å
   O (0.481, 0.250, 0.920): 2 Cr at 1.97 Å, 4 Pr at 2.35–3.12 Å
   O (0.292, 0.042, 0.292): 2 Cr at 1.98 Å, 4 Pr at 2.37–3.33 Å

B) Pm-3m, 56.1 Å³ per formula unit, relative energy 98 meV/atom; a = 3.828 Å
   Pr (0.500, 0.500, 0.500): 12 O at 2.71 Å
   Cr (0.000, 0.000, 0.000): 6 O at 1.91 Å
   O (0.500, 0.000, 0.000): 2 Cr at 1.91 Å, 4 Pr at 2.71 Å

## Cs2APrX6, space group Fm-3m: formation energy in kcal/mol (±0.7 kcal/mol per atom)

A \ X	F	Cl	Br
Li	-812	-568	
Na	-813	-569	-484
K	-809	-567	-484